# Relaxed crystal structure (computed, ±0.03 eV/atom)

Mg14BCO16
Space group Pmm2 (No. 25), 32 atoms in the conventional cell
Cell: a = 8.142 Å, b = 8.950 Å, c = 4.143 Å
Mg ×1 at 0.0000 0.0000 0.9982; neighbours 6 O at 1.95–2.07 Å
Mg ×1 at 0.5000 0.5000 0.9976; neighbours 4 O at 1.87–2.08 Å
Mg ×2 at 0.0000 0.7638 0.4990; neighbours 6 O at 2.06–2.38 Å
Mg ×2 at 0.5000 0.7384 0.4950; neighbours 6 O at 2.02–2.42 Å
Mg ×2 at 0.2375 0.5000 0.5027; neighbours 6 O at 1.96–2.26 Å
Mg ×2 at 0.2545 0.0000 0.4944; neighbours 6 O at 2.05–2.25 Å
Mg ×4 at 0.2502 0.7678 0.9960; neighbours 6 O at 2.04–2.49 Å
B ×1 at 0.0000 0.5000 0.0886; neighbours 3 O at 1.38–1.45 Å
C ×1 at 0.5000 0.0000 0.9714; neighbours 1 O at 1.35 Å
O ×2 at 0.1681 0.5000 0.9754; neighbours 1 B at 1.45 Å, 4 Mg at 2.04–2.49 Å
O ×2 at 0.2399 0.0000 0.9993; neighbours 5 Mg at 1.95–2.09 Å
O ×4 at 0.2522 0.7483 0.4952; neighbours 6 Mg at 2.02–2.25 Å
O ×1 at 0.0000 0.5000 0.4228; neighbours 1 B at 1.38 Å, 4 Mg at 1.96–2.38 Å
O ×1 at 0.0000 0.0000 0.4986; neighbours 6 Mg at 2.07–2.11 Å
O ×1 at 0.5000 0.5000 0.4960; neighbours 6 Mg at 2.06–2.14 Å
O ×1 at 0.5000 0.0000 0.6453; neighbours 1 C at 1.35 Å, 4 Mg at 2.09–2.42 Å
O ×2 at 0.0000 0.7696 0.9983; neighbours 5 Mg at 2.04–2.07 Å
O ×2 at 0.5000 0.7092 0.9941; neighbours 5 Mg at 1.87–2.10 Å
Volume 301.9 Å³ per formula unit, formation energy -2.679 eV/atom